Relaxed crystal structures (computed, machine-learned potential, ±0.03 eV per atom)

Sr4CaCu6Pb4YO16
Space group I4/mmm (No. 139), 64 atoms in the conventional cell
Cell: a = 5.331 Å, c = 31.477 Å
Sr ×4 at 0.5000 0.5000 0.6090; neighbours 9 O at 2.57–2.73 Å
Sr ×4 at 0.0000 0.0000 0.6101; neighbours 9 O at 2.56–2.71 Å
Ca ×2 at 0.0000 0.0000 0.0000; neighbours 8 O at 2.43 Å
Y ×2 at 0.5000 0.5000 0.0000; neighbours 8 O at 2.38 Å
Cu ×8 at 0.0000 0.5000 0.5523; neighbours 5 O at 1.89–2.31 Å
Cu ×4 at 0.5000 0.5000 0.7497; neighbours 2 O at 1.85 Å
Pb ×8 at 0.0000 0.5000 0.6931; neighbours 5 O at 2.12–2.67 Å
O ×8 at 0.0000 0.5000 0.6257; neighbours 1 Pb at 2.12 Å, 1 Cu at 2.31 Å, 4 Sr at 2.71 Å
O ×16 at 0.2456 0.7544 0.5474; neighbours 2 Cu at 1.89 Å, 1 Y at 2.38 Å, 1 Ca at 2.43 Å, 2 Sr at 2.71–2.73 Å
O ×4 at 0.5000 0.5000 0.6908; neighbours 1 Cu at 1.85 Å, 1 Sr at 2.57 Å, 4 Pb at 2.67 Å
O ×4 at 0.0000 0.0000 0.6915; neighbours 1 Cu at 1.85 Å, 1 Sr at 2.56 Å, 4 Pb at 2.67 Å
Volume 447.2 Å³ per formula unit, formation energy -59.55 eV per formula unit

---

Sr8CaCu12Pb8Y3O32
Space group P-1 (No. 2), 64 atoms in the conventional cell
Cell: a = 7.600 Å, b = 7.600 Å, c = 16.496 Å, α = 102.85 °, β = 102.90 °, γ = 90.47 °
Sr ×2 at 0.1049 0.1055 0.2171; neighbours 9 O at 2.65–2.82 Å
Sr ×2 at 0.6063 0.6079 0.2208; neighbours 9 O at 2.63–2.79 Å
Sr ×2 at 0.6075 0.1061 0.2202; neighbours 9 O at 2.63–2.79 Å
Sr ×2 at 0.1075 0.6060 0.2202; neighbours 9 O at 2.62–2.79 Å
Ca ×1 at 0.0000 0.0000 0.0000; neighbours 8 O at 2.45–2.47 Å
Y ×1 at 0.5000 0.0000 0.0000; neighbours 8 O at 2.37–2.40 Å
Y ×1 at 0.0000 0.5000 0.0000; neighbours 8 O at 2.37–2.40 Å
Y ×1 at 0.5000 0.5000 0.0000; neighbours 8 O at 2.36–2.38 Å
Cu ×2 at 0.3009 0.3003 0.1049; neighbours 5 O at 1.90–2.29 Å
Cu ×2 at 0.8018 0.8013 0.1049; neighbours 5 O at 1.90–2.29 Å
Cu ×2 at 0.7502 0.2501 0.5001; neighbours 2 O at 1.87 Å
Cu ×2 at 0.3005 0.8016 0.1049; neighbours 5 O at 1.90–2.29 Å
Cu ×2 at 0.8013 0.3010 0.1051; neighbours 5 O at 1.90–2.28 Å
Cu ×2 at 0.2497 0.2494 0.4987; neighbours 2 O at 1.87 Å
Pb ×2 at 0.4496 0.9429 0.3874; neighbours 4 O at 2.14–3.04 Å
Pb ×2 at 0.9494 0.4427 0.3873; neighbours 4 O at 2.14–3.04 Å
Pb ×2 at 0.4434 0.4489 0.3874; neighbours 4 O at 2.14–3.04 Å
Pb ×2 at 0.9438 0.9492 0.3872; neighbours 4 O at 2.14–3.04 Å
O ×2 at 0.5450 0.7931 0.0923; neighbours 2 Cu at 1.91 Å, 2 Y at 2.38–2.40 Å, 2 Sr at 2.75 Å
O ×2 at 0.0471 0.3039 0.0968; neighbours 2 Cu at 1.90 Å, 1 Y at 2.39 Å, 1 Ca at 2.47 Å, 2 Sr at 2.67–2.71 Å
O ×2 at 0.3787 0.3695 0.2510; neighbours 1 Pb at 2.14 Å, 1 Cu at 2.29 Å, 4 Sr at 2.69–2.78 Å
O ×2 at 0.8747 0.8655 0.2510; neighbours 1 Pb at 2.14 Å, 1 Cu at 2.29 Å, 4 Sr at 2.70–2.78 Å
O ×2 at 0.5440 0.2958 0.0905; neighbours 2 Cu at 1.91 Å, 2 Y at 2.36–2.38 Å, 2 Sr at 2.78 Å
O ×2 at 0.0463 0.7896 0.0948; neighbours 2 Cu at 1.90 Å, 1 Y at 2.37 Å, 1 Ca at 2.45 Å, 2 Sr at 2.70–2.73 Å
O ×2 at 0.7903 0.0472 0.0968; neighbours 2 Cu at 1.90 Å, 1 Y at 2.39 Å, 1 Ca at 2.47 Å, 2 Sr at 2.67–2.71 Å
O ×2 at 0.2968 0.5449 0.0924; neighbours 2 Cu at 1.92 Å, 2 Y at 2.38–2.40 Å, 2 Sr at 2.75–2.77 Å
O ×2 at 0.3700 0.8743 0.2510; neighbours 1 Pb at 2.14 Å, 1 Cu at 2.29 Å, 4 Sr at 2.72–2.75 Å
O ×2 at 0.8653 0.3791 0.2510; neighbours 1 Pb at 2.14 Å, 1 Cu at 2.28 Å, 4 Sr at 2.67–2.82 Å
O ×2 at 0.1252 0.1999 0.3836; neighbours 1 Cu at 1.88 Å, 3 Pb at 2.28–3.04 Å, 1 Sr at 2.65 Å
O ×2 at 0.6265 0.7010 0.3863; neighbours 1 Cu at 1.87 Å, 3 Pb at 2.29–3.04 Å, 1 Sr at 2.63 Å
O ×2 at 0.3030 0.0460 0.0949; neighbours 2 Cu at 1.90 Å, 1 Y at 2.37 Å, 1 Ca at 2.45 Å, 2 Sr at 2.70–2.74 Å
O ×2 at 0.7926 0.5441 0.0905; neighbours 2 Cu at 1.91 Å, 2 Y at 2.36–2.38 Å, 2 Sr at 2.79 Å
O ×2 at 0.2011 0.6251 0.3851; neighbours 1 Cu at 1.87 Å, 3 Pb at 2.28–3.04 Å, 1 Sr at 2.62 Å
O ×2 at 0.7013 0.1251 0.3853; neighbours 1 Cu at 1.87 Å, 3 Pb at 2.28–3.04 Å, 1 Sr at 2.63 Å
Volume 903.9 Å³ per formula unit, formation energy -123.27 eV per formula unit

---

Sr4CaCu6Pb4YO16
Space group C2/m (No. 12), 64 atoms in the conventional cell
Cell: a = 7.616 Å, b = 7.537 Å, c = 15.697 Å, β = 90.00 °
Sr ×4 at 0.4998 0.0000 0.7801; neighbours 9 O at 2.61–2.74 Å
Sr ×4 at 0.9997 0.0000 0.7823; neighbours 9 O at 2.63–2.75 Å
Ca ×2 at 0.5000 0.5000 0.0000; neighbours 8 O at 2.43–2.45 Å
Y ×2 at 0.5000 0.0000 0.0000; neighbours 8 O at 2.38 Å
Cu ×2 at 0.5000 0.0000 0.5000; neighbours 2 O at 1.86 Å
Cu ×8 at 0.7498 0.2501 0.8951; neighbours 5 O at 1.89–2.29 Å
Cu ×2 at 0.5000 0.5000 0.5000; neighbours 2 O at 1.87 Å
Pb ×8 at 0.7502 0.2383 0.6135; neighbours 5 O at 2.13–3.03 Å
O ×8 at 0.4998 0.2459 0.9047; neighbours 2 Cu at 1.91 Å, 1 Y at 2.38 Å, 1 Ca at 2.43 Å, 2 Sr at 2.69–2.71 Å
O ×4 at 0.2548 0.0000 0.9063; neighbours 2 Cu at 1.89 Å, 1 Y at 2.38 Å, 1 Ca at 2.43 Å, 2 Sr at 2.72–2.75 Å
O ×8 at 0.2496 0.7536 0.7491; neighbours 1 Pb at 2.13 Å, 1 Cu at 2.29 Å, 4 Sr at 2.70–2.75 Å
O ×4 at 0.7449 0.0000 0.9048; neighbours 2 Cu at 1.89 Å, 1 Y at 2.39 Å, 1 Ca at 2.45 Å, 2 Sr at 2.70–2.73 Å
O ×4 at 0.9491 0.0000 0.6164; neighbours 1 Cu at 1.87 Å, 4 Pb at 2.35–3.03 Å, 1 Sr at 2.63 Å
O ×4 at 0.5515 0.0000 0.6160; neighbours 1 Cu at 1.86 Å, 4 Pb at 2.35–3.03 Å, 1 Sr at 2.61 Å
Volume 450.5 Å³ per formula unit, formation energy -59.90 eV per formula unit

---

CaCu2PrO6
Space group Pmn2_1 (No. 31), 20 atoms in the conventional cell
Cell: a = 6.958 Å, b = 6.208 Å, c = 5.269 Å
Ca ×2 at 0.0000 0.1539 0.4789; neighbours 8 O at 2.35–2.58 Å
Pr ×2 at 0.0000 0.6531 0.0249; neighbours 9 O at 2.22–3.28 Å
Cu ×4 at 0.2507 0.2482 0.0031; neighbours 5 O at 1.83–2.42 Å
O ×2 at 0.5000 0.2054 0.1240; neighbours 2 Cu at 1.87 Å, 2 Pr at 2.29–3.28 Å, 1 Ca at 2.36 Å
O ×4 at 0.1960 0.8911 0.2022; neighbours 1 Cu at 1.84 Å, 1 Pr at 2.22 Å, 2 Ca at 2.44–2.58 Å
O ×4 at 0.7950 0.4122 0.2852; neighbours 2 Cu at 1.83–2.42 Å, 1 Ca at 2.38 Å, 2 Pr at 2.44–2.48 Å
O ×2 at 0.5000 0.7026 0.3909; neighbours 2 Cu at 1.87 Å, 1 Pr at 2.32 Å, 1 Ca at 2.35 Å
Volume 113.8 Å³ per formula unit, formation energy -19.15 eV per formula unit

---

CaCu3Pt4O12
Space group Im-3 (No. 204), 40 atoms in the conventional cell
Cell: a = 7.464 Å
Ca ×2 at 0.0000 0.0000 0.0000; neighbours 12 O at 2.61 Å
Cu ×6 at 0.5000 0.5000 0.0000; neighbours 4 O at 1.93 Å
Pt ×8 at 0.7500 0.7500 0.7500; neighbours 6 O at 2.00 Å
O ×24 at 0.6940 0.8294 0.0000; neighbours 1 Cu at 1.93 Å, 2 Pt at 2.00 Å, 1 Ca at 2.61 Å
Volume 207.9 Å³ per formula unit, formation energy -18.59 eV per formula unit
Same arrangement of atoms: SrCu3Sn4O12, Cu3PrFe4O12, Cu3Mn4ThO12, CaCu3W4O12

---

Ca2CuRhO6
Space group C2 (No. 5), 40 atoms in the conventional cell
Cell: a = 8.926 Å, b = 9.120 Å, c = 6.310 Å, β = 93.13 °
Ca ×4 at 0.8139 0.5738 0.3795; neighbours 8 O at 2.28–2.69 Å
Ca ×2 at 0.0000 0.1091 0.0000; neighbours 8 O at 2.37–2.75 Å
Ca ×2 at 0.0000 0.8946 0.5000; neighbours 8 O at 2.34–2.72 Å
Cu ×2 at 0.0000 0.3171 0.5000; neighbours 4 O at 1.85 Å
Cu ×2 at 0.0000 0.6574 0.0000; neighbours 4 O at 1.83–1.86 Å
Rh ×4 at 0.7489 0.2519 0.2390; neighbours 6 O at 1.88–2.04 Å
O ×4 at 0.6399 0.4306 0.2006; neighbours 1 Rh at 1.91 Å, 3 Ca at 2.28–2.37 Å
O ×4 at 0.1998 0.6777 0.9539; neighbours 1 Cu at 1.83 Å, 1 Rh at 1.95 Å, 2 Ca at 2.30–2.75 Å
O ×4 at 0.6476 0.5803 0.6788; neighbours 1 Rh at 1.88 Å, 3 Ca at 2.39–2.49 Å
O ×4 at 0.9552 0.6615 0.7088; neighbours 1 Cu at 1.86 Å, 1 Rh at 2.04 Å, 3 Ca at 2.31–2.54 Å
O ×4 at 0.9483 0.3392 0.2141; neighbours 1 Cu at 1.85 Å, 1 Rh at 1.96 Å, 2 Ca at 2.55–2.69 Å
O ×4 at 0.2044 0.3208 0.4644; neighbours 1 Cu at 1.85 Å, 1 Rh at 2.00 Å, 3 Ca at 2.52–2.72 Å
Volume 128.2 Å³ per formula unit, formation energy -15.89 eV per formula unit